Relaxed crystal structures (computed, ±0.05 eV/atom)

### Li9Co5Mn2O16
Space group C2/m (No. 12), 64 atoms in the conventional cell
Cell: a = 12.251 Å, b = 2.826 Å, c = 14.997 Å, β = 90.84 °
Li ×4 at 0.0566 0.0000 0.6718; neighbours 6 O at 1.85–2.39 Å
Li ×4 at 0.1720 0.5000 0.5486; neighbours 6 O at 1.98–2.40 Å
Li ×4 at 0.4450 0.0000 0.8089; neighbours 6 O at 1.97–2.17 Å
Li ×4 at 0.3155 0.5000 0.9399; neighbours 6 O at 2.05–2.11 Å
Li ×2 at 0.0000 0.0000 0.5000; neighbours 6 O at 2.05–2.07 Å
Mn ×4 at 0.2510 0.5000 0.7518; neighbours 6 O at 1.86–1.95 Å
Co ×4 at 0.3768 0.0000 0.6244; neighbours 6 O at 1.84–2.02 Å
Co ×4 at 0.3731 0.5000 0.1213; neighbours 6 O at 1.90–1.93 Å
Co ×2 at 0.0000 0.5000 0.0000; neighbours 6 O at 1.91 Å
O ×4 at 0.2232 0.0000 0.6719; neighbours 2 Mn at 1.88 Å, 1 Co at 2.02 Å, 3 Li at 2.04–2.40 Å
O ×4 at 0.3415 0.5000 0.5468; neighbours 2 Co at 1.88 Å, 4 Li at 2.02–2.08 Å
O ×4 at 0.4771 0.0000 0.4029; neighbours 1 Co at 1.84 Å, 5 Li at 1.85–2.05 Å
O ×4 at 0.1045 0.5000 0.7951; neighbours 2 Co at 1.91 Å, 1 Mn at 1.92 Å, 3 Li at 1.97–2.39 Å
O ×4 at 0.4794 0.5000 0.9152; neighbours 3 Co at 1.90–1.92 Å, 3 Li at 2.05–2.17 Å
O ×4 at 0.3510 0.0000 0.0364; neighbours 3 Co at 1.91 Å, 3 Li at 2.07 Å
O ×4 at 0.1033 0.0000 0.2821; neighbours 1 Mn at 1.86 Å, 2 Co at 2.00 Å, 3 Li at 2.05–2.09 Å
O ×4 at 0.2234 0.5000 0.1604; neighbours 1 Co at 1.93 Å, 2 Mn at 1.95 Å, 3 Li at 2.11 Å
Volume 259.6 Å³ per formula unit, formation energy -1.850 eV/atom

### La2Fe14B
Space group P4_2/mnm (No. 136), 68 atoms in the conventional cell
Cell: a = 8.773 Å, c = 12.307 Å
La ×4 at 0.7303 0.2697 0.5000; neighbours 16 Fe at 3.08–3.33 Å, 2 B at 3.24 Å, 2 La at 3.78 Å
La ×4 at 0.1413 0.1413 0.5000; neighbours 1 B at 2.92 Å, 16 Fe at 3.09–3.38 Å, 3 La at 3.51–3.78 Å
Fe ×4 at 0.5000 0.0000 0.5000; neighbours 8 Fe at 2.52–2.59 Å, 4 La at 3.11–3.38 Å
Fe ×4 at 0.0000 0.0000 0.1145; neighbours 2 B at 2.08 Å, 9 Fe at 2.50–2.82 Å, 2 La at 3.19 Å
Fe ×8 at 0.6817 0.3183 0.2543; neighbours 12 Fe at 2.63–2.77 Å, 2 La at 3.08–3.17 Å
Fe ×8 at 0.9015 0.0985 0.2921; neighbours 9 Fe at 2.39–2.77 Å, 3 La at 3.33 Å
Fe ×16 at 0.6394 0.0370 0.3230; neighbours 10 Fe at 2.39–2.66 Å, 2 La at 3.09–3.30 Å
Fe ×16 at 0.4320 0.2243 0.3715; neighbours 1 B at 2.13 Å, 10 Fe at 2.45–3.16 Å, 2 La at 3.08 Å
B ×4 at 0.3764 0.3764 0.5000; neighbours 6 Fe at 2.08–2.13 Å, 3 La at 2.92–3.24 Å
Volume 236.8 Å³ per formula unit, formation energy 0.001 eV/atom
Same arrangement of atoms: Nd2Fe14B, Sm2Fe14C, Ce2Fe14B, Sm2Fe14B

### Ti9SnO20
Space group C2/m (No. 12), 60 atoms in the conventional cell
Cell: a = 13.539 Å, b = 6.495 Å, c = 7.154 Å, β = 94.19 °
Ti ×4 at 0.7989 0.5000 0.3106; neighbours 6 O at 1.89–2.00 Å
Ti ×4 at 0.7938 0.5000 0.8061; neighbours 6 O at 1.92–2.07 Å
Ti ×2 at 0.0000 0.5000 0.5000; neighbours 6 O at 1.92–1.99 Å
Ti ×4 at 0.5997 0.5000 0.5960; neighbours 6 O at 1.93–2.02 Å
Ti ×4 at 0.5999 0.5000 0.0967; neighbours 6 O at 1.92–2.00 Å
Sn ×2 at 0.5000 0.0000 0.0000; neighbours 6 O at 2.03 Å
O ×8 at 0.8011 0.8057 0.3004; neighbours 3 Ti at 1.92–1.99 Å
O ×4 at 0.6390 0.0000 0.4440; neighbours 3 Ti at 1.89–2.07 Å
O ×4 at 0.7603 0.0000 0.9539; neighbours 3 Ti at 1.92–2.00 Å
O ×4 at 0.5625 0.0000 0.7501; neighbours 2 Ti at 1.92–1.96 Å, 1 Sn at 2.03 Å
O ×4 at 0.6618 0.5000 0.3592; neighbours 3 Ti at 1.91–2.00 Å
O ×4 at 0.5000 0.3062 0.5000; neighbours 3 Ti at 1.93–1.99 Å
O ×8 at 0.6052 0.7995 0.1062; neighbours 2 Ti at 1.95 Å, 1 Sn at 2.04 Å
O ×4 at 0.5389 0.5000 0.8456; neighbours 3 Ti at 1.92–2.02 Å
Volume 313.7 Å³ per formula unit, formation energy -3.135 eV/atom

### Li3V2Si2O10
Space group Pmc2_1 (No. 26), 34 atoms in the conventional cell
Cell: a = 8.873 Å, b = 4.467 Å, c = 9.096 Å
Li ×2 at 0.5000 0.6231 0.9947; neighbours 5 O at 1.93–2.09 Å
Li ×4 at 0.7559 0.9926 0.9975; neighbours 5 O at 2.03–2.36 Å
V ×2 at 0.5000 0.9530 0.7091; neighbours 5 O at 1.63–1.98 Å
V ×2 at 0.0000 0.5773 0.5040; neighbours 5 O at 1.60–1.87 Å
Si ×4 at 0.7512 0.4958 0.7521; neighbours 4 O at 1.62–1.63 Å
O ×2 at 0.5000 0.7966 0.5470; neighbours 1 V at 1.63 Å, 1 Li at 1.93 Å
O ×4 at 0.6459 0.7413 0.8366; neighbours 1 Si at 1.63 Å, 1 V at 1.98 Å, 2 Li at 2.01–2.09 Å
O ×4 at 0.6505 0.2551 0.6618; neighbours 1 Si at 1.62 Å, 1 V at 1.95 Å, 2 Li at 2.08 Å
O ×4 at 0.8528 0.3096 0.8681; neighbours 1 Si at 1.62 Å, 1 V at 1.87 Å, 1 Li at 2.03 Å
O ×4 at 0.8542 0.6871 0.6384; neighbours 1 Si at 1.62 Å, 1 V at 1.85 Å, 1 Li at 2.11 Å
O ×2 at 0.0000 0.2195 0.5025; neighbours 1 V at 1.60 Å, 2 Li at 2.36 Å
Volume 180.3 Å³ per formula unit, formation energy -2.686 eV/atom

### DyCoGa
Space group Pnma (No. 62), 12 atoms in the conventional cell
Cell: a = 7.044 Å, b = 4.365 Å, c = 6.844 Å
Dy ×4 at 0.5211 0.2500 0.1934; neighbours 6 Co at 2.81–3.51 Å, 6 Ga at 2.99–3.08 Å, 8 Dy at 3.44–4.74 Å
Ga ×4 at 0.1957 0.2500 0.8932; neighbours 4 Co at 2.47–2.50 Å, 6 Dy at 2.99–3.08 Å
Co ×4 at 0.8480 0.2500 0.9368; neighbours 4 Ga at 2.47–2.50 Å, 6 Dy at 2.81–3.51 Å, 2 Co at 3.18 Å
Volume 52.6 Å³ per formula unit, formation energy -0.559 eV/atom

### CsEuF3
Space group Pm-3m (No. 221), 5 atoms in the conventional cell
Cell: a = 4.759 Å
Cs ×1 at 0.0000 0.0000 0.0000; neighbours 12 F at 3.37 Å
Eu ×1 at 0.5000 0.5000 0.5000; neighbours 6 F at 2.38 Å
F ×3 at 0.0000 0.5000 0.5000; neighbours 2 Eu at 2.38 Å, 4 Cs at 3.37 Å
Volume 107.8 Å³ per formula unit, formation energy -3.616 eV/atom
Same arrangement of atoms: PbVO3, BaGeO3, BaTmO3, LuUO3

### Na7ZnY3P6O24
Space group P1 (No. 1), 123 atoms in the conventional cell
Cell: a = 9.051 Å, b = 9.076 Å, c = 21.755 Å, α = 89.77 °, β = 89.65 °, γ = 60.85 °
Na: neighbours 5 to 9 O at 2.16–3.04 Å
Y: neighbours 6 to 8 O at 2.14–2.84 Å
Zn: neighbours 5 to 6 O at 2.02–2.28 Å
P: neighbours 4 O at 1.51–1.57 Å
O: neighbours 1 P at 1.51–1.57 Å, 0 to 1 Zn at 2.02–2.28 Å, 0 to 4 Na at 2.16–3.04 Å, 0 to 2 Y at 2.14–2.84 Å
Volume 520.2 Å³ per formula unit, formation energy -2.872 eV/atom

### KMnPO3F3
Space group P2_1/c (No. 14), 36 atoms in the conventional cell
Cell: a = 5.370 Å, b = 12.386 Å, c = 7.707 Å, β = 114.85 °
K ×4 at 0.3479 0.2001 0.8108; neighbours 6 F at 2.62–3.00 Å, 5 O at 2.77–3.50 Å
Mn ×2 at 0.5000 0.0000 0.5000; neighbours 2 F at 1.86 Å, 4 O at 1.91–2.18 Å
Mn ×2 at 0.0000 0.0000 0.0000; neighbours 4 F at 1.82–2.14 Å, 2 O at 1.94 Å
P ×4 at 0.8705 0.1077 0.3138; neighbours 3 O at 1.50–1.51 Å, 1 F at 1.57 Å
O ×4 at 0.1689 0.1148 0.4465; neighbours 1 P at 1.50 Å, 1 Mn at 2.18 Å, 2 K at 2.77–2.85 Å
O ×4 at 0.7999 0.0247 0.1559; neighbours 1 P at 1.51 Å, 1 Mn at 1.94 Å, 2 K at 2.94–3.50 Å
O ×4 at 0.6817 0.1052 0.4143; neighbours 1 P at 1.51 Å, 1 Mn at 1.91 Å, 1 K at 2.91 Å
F ×4 at 0.6666 0.0570 0.7456; neighbours 2 Mn at 1.86–2.14 Å, 1 K at 2.65 Å
F ×4 at 0.1397 0.1362 0.0465; neighbours 1 Mn at 1.82 Å, 2 K at 2.62–2.76 Å
F ×4 at 0.7929 0.2193 0.2079; neighbours 1 P at 1.57 Å, 3 K at 2.92–3.00 Å
Volume 116.3 Å³ per formula unit, formation energy -2.726 eV/atom